## Crystal structures (computed, machine-learned potential, ±0.7 kcal/mol per atom)

### Mg3VO4
Space group Pm-3m (No. 221), 8 atoms in the conventional cell
Cell: a = 4.226 Å
Mg ×3 at 0.0000 0.5000 0.5000; neighbours 6 O at 2.11 Å
V ×1 at 0.0000 0.0000 0.0000; neighbours 6 O at 2.11 Å
O ×3 at 0.5000 0.0000 0.0000; neighbours 4 Mg at 2.11 Å, 2 V at 2.11 Å
O ×1 at 0.5000 0.5000 0.5000; neighbours 6 Mg at 2.11 Å
Volume 75.5 Å³ per formula unit, formation energy -525 kcal/mol
Same arrangement of atoms: Mg3BiO4, Mg3NiO4, Mg3ZnO4, SrCa3O4

### MgV4O8
Space group P1 (No. 1), 13 atoms in the conventional cell
Cell: a = 2.900 Å, b = 7.641 Å, c = 7.873 Å, α = 88.01 °, β = 79.40 °, γ = 79.68 °
Mg ×1 at 0.4533 0.5325 0.5253; neighbours 6 O at 2.00–2.16 Å
V ×1 at 0.3876 0.8594 0.4280; neighbours 6 O at 1.74–2.11 Å, 1 V at 2.82 Å
V ×1 at 0.8227 0.4315 0.8861; neighbours 5 O at 1.71–1.99 Å, 2 V at 2.81 Å
V ×1 at 0.1435 0.4901 0.1927; neighbours 6 O at 1.94–2.11 Å, 2 V at 2.81 Å
V ×1 at 0.6185 0.1808 0.5234; neighbours 6 O at 1.88–2.12 Å, 1 V at 2.82 Å
O ×1 at 0.0919 0.3511 0.4190; neighbours 3 V at 2.04–2.10 Å, 2 Mg at 2.15 Å
O ×1 at 0.5271 0.6371 0.2797; neighbours 3 V at 1.94–2.03 Å, 1 Mg at 2.06 Å
O ×1 at 0.4362 0.3629 0.7241; neighbours 3 V at 1.99–2.07 Å, 1 Mg at 2.00 Å
O ×1 at 0.8551 0.7189 0.5518; neighbours 2 V at 1.96–2.11 Å, 2 Mg at 2.02 Å
O ×1 at 0.8203 0.9810 0.3303; neighbours 3 V at 1.74–2.12 Å
O ×1 at 0.2172 0.5799 0.9565; neighbours 3 V at 1.91–1.95 Å
O ×1 at 0.1490 0.0423 0.6025; neighbours 3 V at 1.88–1.94 Å
O ×1 at 0.7782 0.3233 0.0806; neighbours 3 V at 1.71–2.11 Å
Volume 168.7 Å³ per formula unit, formation energy -724 kcal/mol

### MgV4O10
Space group Pm (No. 6), 15 atoms in the conventional cell
Cell: a = 6.373 Å, b = 3.683 Å, c = 7.013 Å, β = 92.69 °
Mg ×1 at 0.0209 0.5000 0.5882; neighbours 5 O at 1.97–2.37 Å
V ×1 at 0.7056 0.0000 0.7319; neighbours 6 O at 1.59–2.22 Å
V ×1 at 0.2869 0.5000 0.2633; neighbours 6 O at 1.62–2.29 Å
V ×1 at 0.1897 0.0000 0.9237; neighbours 6 O at 1.65–2.30 Å
V ×1 at 0.8160 0.5000 0.0906; neighbours 6 O at 1.63–2.27 Å
O ×1 at 0.7359 0.5000 0.7943; neighbours 3 V at 1.90–2.12 Å, 1 Mg at 2.37 Å
O ×1 at 0.2684 0.0000 0.1875; neighbours 3 V at 1.89–1.92 Å
O ×1 at 0.0135 0.0000 0.6889; neighbours 2 V at 1.95–2.00 Å, 2 Mg at 1.97 Å
O ×1 at 0.9726 0.5000 0.2990; neighbours 2 V at 1.73–2.03 Å, 1 Mg at 2.04 Å
O ×1 at 0.4216 0.0000 0.8284; neighbours 2 V at 1.65–1.96 Å
O ×1 at 0.5779 0.5000 0.1678; neighbours 2 V at 1.63–2.00 Å
O ×1 at 0.1361 0.5000 0.9600; neighbours 4 V at 1.89–2.29 Å
O ×1 at 0.6527 0.0000 0.5079; neighbours 1 V at 1.59 Å
O ×1 at 0.3190 0.5000 0.4936; neighbours 1 V at 1.62 Å, 1 Mg at 2.04 Å
O ×1 at 0.8521 0.0000 0.0250; neighbours 4 V at 1.91–2.30 Å
Volume 164.4 Å³ per formula unit, formation energy -861 kcal/mol


## Mg6JVO8, J = Mn, Fe, Co and Zn, space group P4/mmm (No. 123) (±0.03 eV per atom)

compound  a (Å)  c (Å)  volume per formula unit (Å³)  J–O distance (Å)  formation energy (eV per formula unit)
Mg6MnVO8  4.240  8.477  152.4                         2.12              −45.50
Mg6FeVO8  4.216  8.456  150.3                         2.11              −44.32
Mg6CoVO8  4.204  8.437  149.1                         2.10              −44.10
Mg6ZnVO8  4.219  8.420  149.8                         2.11              −45.01


## MgZ2V2O8, Z = La, Ce, Pr, Eu, Tb, Ho, Er and Tm, space group C2 (No. 5) (±0.7 kcal/mol per atom)

compound	a (Å)	b (Å)	c (Å)	β (°)	Z–O distance (Å)	energy of formation (kcal/mol)
MgLa2V2O8	6.617	10.642	6.318	120.7	2.40	-918
MgCe2V2O8	6.563	10.502	6.297	120.9	2.36	-917
MgPr2V2O8	6.536	10.440	6.282	121.0	2.34	-911
MgEu2V2O8	6.449	10.386	6.256	120.4	2.38	-866
MgTb2V2O8	6.412	10.180	6.168	121.2	2.25	-914
MgHo2V2O8	6.379	10.117	6.129	121.2	2.23	-917
MgEr2V2O8	6.365	10.086	6.111	121.2	2.22	-918
MgTm2V2O8	6.356	10.044	6.098	121.3	2.21	-914


## Polymorphs of MgV3O6 (±7 meV/atom)

1) P1, 108.5 Å³ per formula unit, energy above the lowest 44 meV/atom; a = 5.056 Å, b = 5.091 Å, c = 5.150 Å, α = 103.2 °, β = 115.3 °, γ = 103.1 °
   Mg: 5 O at 1.97–2.09 Å
   V: 6 O at 1.79–2.14 Å
   O: 3 V at 1.79–2.14 Å, 0 to 1 Mg at 1.97–2.09 Å
2) P1, 106.9 Å³ per formula unit, energy above the lowest 0 meV/atom; a = 4.909 Å, b = 5.031 Å, c = 5.166 Å, α = 102.6 °, β = 103.9 °, γ = 113.0 °
   Mg: 6 O at 1.97–2.55 Å
   V: 6 O at 1.72–2.39 Å, 1 to 2 V at 2.86 Å
   O: 3 V at 1.72–2.39 Å, 1 Mg at 1.97–2.55 Å


## Polymorphs of MgV8O20

a) Pm, 351.1 Å³ per formula unit, energy above the lowest 10 meV/atom
   Mg: 5 O at 1.98–2.34 Å
   V: 5 to 6 O at 1.58–2.63 Å
   O: 1 to 3 V at 1.58–2.63 Å, 0 to 2 Mg at 1.98–2.34 Å
b) Pm, 361.1 Å³ per formula unit, energy above the lowest 0 meV/atom
   Mg: 6 O at 2.00–2.23 Å
   V: 5 to 6 O at 1.58–2.58 Å
   O: 1 to 3 V at 1.58–2.58 Å, 0 to 2 Mg at 2.00–2.23 Å


## Crystal structures (±5 kJ/mol per atom)

### Li3MnVP3O12
Space group P1 (No. 1), 80 atoms in the conventional cell
Cell: a = 8.331 Å, b = 8.595 Å, c = 11.911 Å, α = 89.54 °, β = 88.11 °, γ = 89.56 °
Li: neighbours 4 to 5 O at 1.85–2.45 Å
Mn: neighbours 6 O at 1.84–2.36 Å
V: neighbours 6 O at 1.88–2.12 Å
P: neighbours 4 O at 1.50–1.57 Å
O: neighbours 1 P at 1.50–1.57 Å, 0 to 1 V at 1.88–2.12 Å, 0 to 2 Li at 1.85–2.45 Å, 0 to 1 Mn at 1.84–2.36 Å
Volume 213.1 Å³ per formula unit, formation energy -4944 kJ/mol

---

### FeTaO4
Space group I4_1md (No. 109), 72 atoms in the conventional cell
Cell: a = 6.595 Å, c = 18.201 Å
Ta ×4 at 0.0000 0.0000 0.4097; neighbours 6 O at 1.89–2.08 Å
Ta ×4 at 0.5000 0.0000 0.3317; neighbours 6 O at 1.96–2.00 Å
Ta ×4 at 0.0000 0.5000 0.1732; neighbours 6 O at 1.91–2.07 Å
Fe ×4 at 0.0000 0.5000 0.0027; neighbours 6 O at 1.98–2.06 Å
Fe ×4 at 0.0000 0.0000 0.2458; neighbours 6 O at 1.96–2.06 Å
Fe ×4 at 0.0000 0.0000 0.0857; neighbours 6 O at 1.98–2.05 Å
O ×8 at 0.6976 0.0000 0.4153; neighbours 2 Ta at 2.00 Å, 1 Fe at 2.06 Å
O ×8 at 0.5000 0.7001 0.4994; neighbours 1 Ta at 1.91 Å, 2 Fe at 1.98–2.05 Å
O ×8 at 0.0000 0.2001 0.1665; neighbours 2 Fe at 1.96–1.98 Å, 1 Ta at 1.98 Å
O ×8 at 0.0000 0.8030 0.3340; neighbours 1 Ta at 1.89 Å, 2 Fe at 2.00–2.06 Å
O ×8 at 0.0000 0.8074 0.4999; neighbours 2 Ta at 1.96–2.08 Å, 1 Fe at 2.03 Å
O ×8 at 0.1995 0.5000 0.0857; neighbours 2 Ta at 1.98–2.07 Å, 1 Fe at 2.00 Å
Volume 66.0 Å³ per formula unit, formation energy -1449 kJ/mol

---

### Pr3Pt7Sb4
Space group C2/m (No. 12), 28 atoms in the conventional cell
Cell: a = 16.413 Å, b = 4.294 Å, c = 10.294 Å, β = 128.58 °
Pr ×4 at 0.8246 0.0000 0.8132; neighbours 10 Pt at 2.97–4.18 Å, 6 Sb at 3.23–3.76 Å, 4 Pr at 4.17–4.51 Å
Pr ×2 at 0.0000 0.5000 0.5000; neighbours 10 Pt at 3.24–3.81 Å, 6 Sb at 3.32–3.41 Å, 4 Pr at 4.17–4.29 Å
Sb ×4 at 0.1379 0.5000 0.9097; neighbours 7 Pt at 2.69–3.36 Å, 4 Pr at 3.31–3.76 Å
Sb ×4 at 0.3292 0.5000 0.4751; neighbours 5 Pt at 2.58–2.89 Å, 5 Pr at 3.23–3.53 Å
Pt ×4 at 0.3306 0.5000 0.2255; neighbours 4 Sb at 2.58–2.78 Å, 1 Pt at 2.86 Å, 5 Pr at 3.16–4.18 Å
Pt ×4 at 0.0139 0.0000 0.8191; neighbours 3 Sb at 2.69–2.89 Å, 5 Pt at 2.80–2.94 Å, 4 Pr at 2.97–3.81 Å
Pt ×4 at 0.1237 0.5000 0.3465; neighbours 4 Sb at 2.61–3.36 Å, 3 Pt at 2.79 Å, 4 Pr at 3.13–3.77 Å
Pt ×2 at 0.0000 0.5000 0.0000; neighbours 6 Pt at 2.79–2.94 Å, 2 Sb at 2.93 Å, 4 Pr at 3.11 Å
Volume 283.6 Å³ per formula unit, formation energy -1291 kJ/mol